Cs2ThSi6O15 polymorphs (calculated, ±16 kJ/mol)

A) Pca2_1, 398.5 Å³ per formula unit, relative energy 0.0 kJ/mol
   Cs: 11 to 12 O at 3.08–3.98 Å
   Th: 6 O at 2.27–2.33 Å
   Si: 4 O at 1.58–1.64 Å
   O: 1 to 2 Si at 1.58–1.64 Å, 0 to 1 Th at 2.27–2.33 Å, 1 to 3 Cs at 3.08–3.98 Å
B) Cmc2_1, 406.7 Å³ per formula unit, relative energy 3.8 kJ/mol
   Cs: 11 to 12 O at 3.19–3.89 Å
   Th: 6 O at 2.26–2.31 Å
   Si: 4 O at 1.58–1.63 Å
   O: 1 to 2 Si at 1.58–1.63 Å, 0 to 1 Th at 2.26–2.31 Å, 0 to 3 Cs at 3.19–3.89 Å

Cs2TiP2O8 polymorphs (±8 kJ/mol)

1) P2_12_12_1, 226.3 Å³ per formula unit, energy above the lowest 0.0 kJ/mol
   Cs: 10 to 12 O at 2.95–3.97 Å
   Ti: 5 O at 1.64–2.00 Å
   P: 4 O at 1.48–1.62 Å
   O: 0 to 2 P at 1.48–1.62 Å, 0 to 1 Ti at 1.64–2.00 Å, 2 to 3 Cs at 2.95–3.97 Å
2) Pnma, 228.7 Å³ per formula unit, energy above the lowest 3.4 kJ/mol
   Cs: 11 to 12 O at 3.00–3.94 Å
   Ti: 5 O at 1.64–1.98 Å
   P: 4 O at 1.48–1.62 Å
   O: 0 to 2 P at 1.48–1.62 Å, 0 to 1 Ti at 1.64–1.98 Å, 2 to 4 Cs at 3.00–3.94 Å

Cs2WO4 polymorphs (±7 meV/atom)

a) Pnma, 158.5 Å³ per formula unit, relative energy 2 meV/atom; a = 8.477 Å, b = 6.481 Å, c = 11.540 Å
   Cs (0.009, 0.750, 0.793): 9 O at 3.03–3.56 Å
   Cs (0.332, 0.750, 0.085): 10 O at 2.94–3.61 Å
   W (0.776, 0.750, 0.079): 4 O at 1.78 Å
   O (0.985, 0.750, 0.080): 1 W at 1.78 Å, 4 Cs at 2.94–3.56 Å
   O (0.704, 0.750, 0.933): 1 W at 1.78 Å, 5 Cs at 3.05–3.61 Å
   O (0.704, 0.525, 0.150): 1 W at 1.78 Å, 5 Cs at 3.03–3.57 Å
b) C2/m, 158.2 Å³ per formula unit, relative energy 0 meV/atom; a = 13.362 Å, b = 6.424 Å, c = 8.209 Å, β = 116.1 °
   Cs (0.513, 0.000, 0.742): 8 O at 3.02–3.37 Å
   Cs (0.655, 0.500, 0.241): 8 O at 2.98–3.38 Å
   W (0.673, 0.500, 0.718): 4 O at 1.78 Å
   O (0.593, 0.500, 0.845): 1 W at 1.78 Å, 4 Cs at 2.98–3.37 Å
   O (0.681, 0.000, 0.136): 1 W at 1.79 Å, 4 Cs at 3.02–3.38 Å
   O (0.858, 0.227, 0.420): 1 W at 1.78 Å, 4 Cs at 3.01–3.22 Å

Cs3Ac polymorphs (±0.6 kcal/mol)

A) P4/mmm, 323.6 Å³ per formula unit, relative energy 0.0 kcal/mol
   Cs: 8 Cs at 4.85 Å, 4 Ac at 4.86 Å
   Cs: 4 Ac at 4.85 Å, 8 Cs at 4.86 Å
   Ac: 12 Cs at 4.85 Å

B) Fm-3m, 310.5 Å³ per formula unit, relative energy 0.9 kcal/mol
   Cs: 10 Cs at 4.65–5.37 Å, 4 Ac at 4.65 Å
   Cs: 8 Cs at 4.65 Å, 6 Ac at 5.37 Å
   Ac: 14 Cs at 4.65–5.37 Å